## Crystal structures (computed, ±0.07 eV per atom)

UC2
Space group Pa-3 (No. 205), 12 atoms in the conventional cell
Cell: a = 5.406 Å
U ×4 at 0.0000 0.0000 0.5000; neighbours 12 C at 2.37–3.17 Å, 12 U at 3.82 Å
C ×8 at 0.5758 0.4242 0.9242; neighbours 1 C at 1.42 Å, 6 U at 2.37–3.17 Å
Volume 39.5 Å³ per formula unit, formation energy 0.41 eV per formula unit

Th2SbSe2
Space group I4/mmm (No. 139), 10 atoms in the conventional cell
Cell: a = 3.856 Å, c = 16.989 Å
Th ×4 at 0.5000 0.5000 0.6201; neighbours 5 Se at 3.02–3.11 Å, 4 Sb at 3.41 Å
Sb ×2 at 0.5000 0.5000 0.0000; neighbours 8 Th at 3.41 Å
Se ×4 at 0.5000 0.5000 0.8030; neighbours 5 Th at 3.02–3.11 Å
Volume 126.3 Å³ per formula unit, formation energy -7.85 eV per formula unit

Ba3Si4P6
Space group P2_1/m (No. 11), 26 atoms in the conventional cell
Cell: a = 7.497 Å, b = 7.223 Å, c = 11.505 Å, β = 99.39 °
Ba ×2 at 0.4986 0.2500 0.4934; neighbours 8 P at 3.26–3.35 Å, 3 Ba at 3.61–4.21 Å, 6 Si at 3.78–4.07 Å
Ba ×2 at 0.0876 0.2500 0.8527; neighbours 8 P at 3.24–3.68 Å, 6 Ba at 3.74–5.26 Å, 3 Si at 3.80–3.98 Å
Ba ×2 at 0.5923 0.2500 0.8639; neighbours 8 P at 3.15–3.66 Å, 7 Ba at 3.74–5.18 Å, 1 Si at 3.85 Å
Si ×4 at 0.0229 0.9219 0.5908; neighbours 2 P at 2.24 Å, 2 Si at 2.35–2.48 Å, 3 Ba at 3.80–4.07 Å
Si ×2 at 0.6730 0.2500 0.2028; neighbours 4 P at 2.24–2.31 Å, 2 Ba at 3.78–3.85 Å
Si ×2 at 0.8216 0.7500 0.7968; neighbours 4 P at 2.24–2.30 Å, 2 Ba at 3.78–3.98 Å
P ×4 at 0.7914 0.4988 0.6817; neighbours 2 Si at 2.24 Å, 4 Ba at 3.26–3.34 Å
P ×2 at 0.6044 0.7500 0.9145; neighbours 2 Si at 2.28 Å, 4 Ba at 3.15–3.66 Å
P ×2 at 0.1025 0.7500 0.9130; neighbours 2 Si at 2.30 Å, 4 Ba at 3.15–3.68 Å
P ×4 at 0.2996 0.0014 0.6821; neighbours 2 Si at 2.24 Å, 4 Ba at 3.26–3.35 Å
Volume 307.4 Å³ per formula unit, formation energy -10.41 eV per formula unit

Na2MnCPO7
Space group P1 (No. 1), 48 atoms in the conventional cell
Cell: a = 5.077 Å, b = 8.817 Å, c = 13.110 Å, α = 91.38 °, β = 90.07 °, γ = 90.84 °
Na ×1 at 0.2364 0.7623 0.9978; neighbours 7 O at 2.21–2.85 Å
Na ×1 at 0.2317 0.7631 0.7592; neighbours 7 O at 2.22–2.93 Å
Na ×1 at 0.2352 0.7566 0.4928; neighbours 7 O at 2.26–2.95 Å
Na ×1 at 0.2461 0.7467 0.2602; neighbours 7 O at 2.28–2.80 Å
Na ×1 at 0.7665 0.2333 0.7452; neighbours 7 O at 2.27–2.95 Å
Na ×1 at 0.7701 0.2295 0.4995; neighbours 6 O at 2.24–2.72 Å
Na ×1 at 0.7656 0.2471 0.0041; neighbours 7 O at 2.21–2.85 Å
Na ×1 at 0.2167 0.0820 0.1505; neighbours 7 O at 2.27–2.97 Å
Mn ×1 at 0.7819 0.6473 0.6246; neighbours 6 O at 1.94–2.16 Å
Mn ×1 at 0.7763 0.6448 0.1249; neighbours 6 O at 1.87–2.37 Å
Mn ×1 at 0.2269 0.3597 0.8733; neighbours 6 O at 1.93–2.24 Å
Mn ×1 at 0.2112 0.3400 0.3662; neighbours 6 O at 1.93–2.23 Å, 1 C at 2.38 Å
P ×1 at 0.7012 0.5825 0.8797; neighbours 4 O at 1.51–1.57 Å
P ×1 at 0.7113 0.5679 0.3704; neighbours 4 O at 1.52–1.56 Å
P ×1 at 0.2845 0.4221 0.6260; neighbours 4 O at 1.51–1.56 Å
P ×1 at 0.3070 0.4251 0.1183; neighbours 4 O at 1.51–1.56 Å
C ×1 at 0.7124 0.9152 0.6241; neighbours 3 O at 1.23–1.31 Å
C ×1 at 0.7186 0.9331 0.1289; neighbours 3 O at 1.25–1.32 Å
C ×1 at 0.2887 0.0752 0.3749; neighbours 3 O at 1.24–1.31 Å, 1 Mn at 2.38 Å
C ×1 at 0.2842 0.0793 0.8750; neighbours 3 O at 1.24–1.32 Å
O ×1 at 0.2723 0.9392 0.8820; neighbours 1 C at 1.24 Å, 2 Na at 2.21 Å
O ×1 at 0.3237 0.9369 0.3775; neighbours 1 C at 1.24 Å, 2 Na at 2.26–2.28 Å
O ×1 at 0.9416 0.8483 0.6256; neighbours 1 C at 1.31 Å, 1 Mn at 1.94 Å, 2 Na at 2.42 Å
O ×1 at 0.9324 0.8496 0.1325; neighbours 1 C at 1.32 Å, 1 Mn at 1.96 Å, 3 Na at 2.46–2.50 Å
O ×1 at 0.4992 0.8593 0.1318; neighbours 1 C at 1.28 Å, 3 Na at 2.34–2.46 Å, 1 Mn at 2.37 Å
O ×1 at 0.5212 0.8138 0.6252; neighbours 1 C at 1.31 Å, 1 Mn at 1.99 Å, 2 Na at 2.30–2.34 Å
O ×1 at 0.7725 0.6733 0.9784; neighbours 1 P at 1.55 Å, 1 Mn at 1.94 Å, 2 Na at 2.48–2.85 Å
O ×1 at 0.7811 0.6754 0.7889; neighbours 1 P at 1.51 Å, 1 Mn at 2.16 Å, 2 Na at 2.44–2.93 Å
O ×1 at 0.7892 0.6693 0.4611; neighbours 1 P at 1.52 Å, 1 Mn at 2.16 Å, 2 Na at 2.41–2.95 Å
O ×1 at 0.7712 0.6553 0.2721; neighbours 1 P at 1.55 Å, 1 Mn at 1.93 Å, 2 Na at 2.54–2.80 Å
O ×1 at 0.3939 0.5575 0.8788; neighbours 1 P at 1.57 Å, 1 Mn at 1.93 Å, 2 Na at 2.50–2.57 Å
O ×1 at 0.4091 0.5349 0.3736; neighbours 1 P at 1.56 Å, 1 Mn at 1.98 Å, 2 Na at 2.56–2.64 Å
O ×1 at 0.1436 0.5763 0.6269; neighbours 1 P at 1.54 Å, 1 Mn at 1.95 Å, 2 Na at 2.40–2.44 Å
O ×1 at 0.1745 0.5794 0.1226; neighbours 1 P at 1.53 Å, 1 Mn at 2.11 Å, 2 Na at 2.33–2.34 Å
O ×1 at 0.8281 0.4269 0.8778; neighbours 1 P at 1.52 Å, 1 Mn at 2.12 Å, 2 Na at 2.34–2.42 Å
O ×1 at 0.8591 0.4185 0.3716; neighbours 1 P at 1.53 Å, 1 Mn at 1.93 Å, 1 Na at 2.43 Å
O ×1 at 0.5871 0.4565 0.6231; neighbours 1 P at 1.56 Å, 1 Mn at 1.94 Å, 2 Na at 2.72 Å
O ×1 at 0.6096 0.4543 0.1119; neighbours 1 P at 1.56 Å, 1 Mn at 1.87 Å, 1 Na at 2.42 Å
O ×1 at 0.2220 0.3396 0.7250; neighbours 1 P at 1.54 Å, 1 Mn at 1.95 Å, 2 Na at 2.50–2.95 Å
O ×1 at 0.2016 0.3241 0.5356; neighbours 1 P at 1.51 Å, 1 Mn at 2.23 Å, 1 Na at 2.38 Å
O ×1 at 0.2395 0.3269 0.2073; neighbours 1 P at 1.51 Å, 1 Mn at 2.09 Å, 1 Na at 2.27 Å
O ×1 at 0.2279 0.3323 0.0213; neighbours 1 P at 1.54 Å, 1 Mn at 1.96 Å, 3 Na at 2.46–2.85 Å
O ×1 at 0.4948 0.1603 0.8727; neighbours 1 C at 1.28 Å, 1 Mn at 2.24 Å, 2 Na at 2.27–2.31 Å
O ×1 at 0.4740 0.1787 0.3756; neighbours 1 C at 1.30 Å, 1 Mn at 1.97 Å, 1 Na at 2.24 Å
O ×1 at 0.0667 0.1602 0.8712; neighbours 1 C at 1.32 Å, 1 Mn at 1.93 Å, 2 Na at 2.35–2.44 Å
O ×1 at 0.0567 0.1370 0.3661; neighbours 1 C at 1.31 Å, 1 Mn at 1.94 Å, 2 Na at 2.41–2.97 Å
O ×1 at 0.6833 0.0530 0.6217; neighbours 1 C at 1.23 Å, 2 Na at 2.28–2.30 Å
O ×1 at 0.7389 0.0736 0.1228; neighbours 1 C at 1.25 Å, 3 Na at 2.21–2.68 Å
Volume 146.7 Å³ per formula unit, formation energy -26.26 eV per formula unit

YbPrAu2
Space group Fm-3m (No. 225), 16 atoms in the conventional cell
Cell: a = 7.238 Å
Yb ×4 at 0.0000 0.0000 0.0000; neighbours 8 Au at 3.13 Å, 6 Pr at 3.62 Å
Pr ×4 at 0.0000 0.5000 0.0000; neighbours 8 Au at 3.13 Å, 6 Yb at 3.62 Å
Au ×8 at 0.7500 0.2500 0.2500; neighbours 4 Pr at 3.13 Å, 4 Yb at 3.13 Å
Volume 94.8 Å³ per formula unit, formation energy -3.09 eV per formula unit
Same arrangement of atoms: CaNdHg2, SmEuZn2, SmYIn2, YHoIn2

Rh2C3N6
Space group R-3c (No. 167), 66 atoms in the conventional cell
Cell: a = 5.470 Å, c = 27.907 Å
Rh ×12 at 0.0000 0.0000 0.1652; neighbours 6 N at 2.03–2.09 Å
C ×18 at 0.3444 0.3333 0.0833; neighbours 2 N at 1.23 Å
N ×36 at 0.3306 0.2938 0.1267; neighbours 1 C at 1.23 Å, 2 Rh at 2.03–2.09 Å
Volume 120.5 Å³ per formula unit, formation energy 4.30 eV per formula unit
Same arrangement of atoms: Fe2C3N6, Co2C3N6, Al2C3N6, Cr2C3N6

Na3CaTaSiP2O12
Space group Cc (No. 9), 240 atoms in the conventional cell
Cell: a = 15.576 Å, b = 8.983 Å, c = 21.695 Å, β = 91.11 °
Na ×4 at 0.0266 0.0363 0.5013; neighbours 6 O at 2.22–2.73 Å
Na ×4 at 0.1390 0.4745 0.8252; neighbours 6 O at 2.38–2.95 Å
Na ×4 at 0.2963 0.9830 0.1638; neighbours 5 O at 2.30–2.99 Å
Na ×4 at 0.0072 0.3535 0.2152; neighbours 8 O at 2.22–2.97 Å
Na ×4 at 0.3089 0.3430 0.2573; neighbours 7 O at 2.20–2.69 Å
Na ×4 at 0.1794 0.8413 0.5536; neighbours 8 O at 2.25–3.02 Å
Na ×4 at 0.4766 0.8564 0.5933; neighbours 7 O at 2.27–2.75 Å
Na ×4 at 0.3407 0.3504 0.8910; neighbours 7 O at 2.28–2.82 Å
Na ×4 at 0.0131 0.3286 0.9183; neighbours 7 O at 2.25–2.87 Å
Ca ×4 at 0.0072 0.9822 0.3524; neighbours 6 O at 2.13–2.46 Å
Ca ×4 at 0.1757 0.4672 0.6788; neighbours 7 O at 2.15–3.09 Å
Ca ×4 at 0.3388 0.9668 0.0167; neighbours 6 O at 2.16–2.40 Å
Ta ×4 at 0.4914 0.5019 0.6526; neighbours 6 O at 1.89–2.11 Å
Ta ×4 at 0.1662 0.5023 0.9847; neighbours 6 O at 1.92–2.05 Å
Ta ×4 at 0.3278 0.9983 0.3174; neighbours 6 O at 1.89–2.13 Å
Si ×4 at 0.4942 0.2031 0.2558; neighbours 4 O at 1.58–1.69 Å
Si ×4 at 0.3166 0.6608 0.5953; neighbours 4 O at 1.56–1.73 Å
Si ×4 at 0.4828 0.1542 0.9287; neighbours 4 O at 1.56–1.77 Å
P ×4 at 0.3602 0.6760 0.2482; neighbours 4 O at 1.49–1.59 Å
P ×4 at 0.1468 0.1543 0.2572; neighbours 4 O at 1.48–1.60 Å
P ×4 at 0.1599 0.2017 0.5840; neighbours 4 O at 1.50–1.59 Å
P ×4 at 0.0308 0.6813 0.5793; neighbours 4 O at 1.49–1.59 Å
P ×4 at 0.3232 0.7076 0.9111; neighbours 4 O at 1.50–1.57 Å
P ×4 at 0.1948 0.1721 0.9148; neighbours 4 O at 1.49–1.60 Å
O ×4 at 0.0399 0.7401 0.3196; neighbours 1 Si at 1.58 Å, 2 Na at 2.27–2.47 Å, 1 Ca at 2.35 Å
O ×4 at 0.4225 0.6403 0.2989; neighbours 1 P at 1.49 Å, 1 Ca at 2.25 Å, 2 Na at 2.39–2.97 Å
O ×4 at 0.1105 0.1089 0.3168; neighbours 1 P at 1.48 Å, 1 Ca at 2.13 Å
O ×4 at 0.4702 0.6401 0.7161; neighbours 1 Si at 1.69 Å, 1 Ta at 1.89 Å, 1 Na at 2.69 Å
O ×4 at 0.0889 0.9064 0.7010; neighbours 1 P at 1.60 Å, 1 Ta at 2.02 Å, 1 Na at 2.68 Å
O ×4 at 0.4077 0.3584 0.6855; neighbours 1 P at 1.59 Å, 1 Ta at 1.98 Å, 1 Na at 2.53 Å
O ×4 at 0.2213 0.2401 0.6355; neighbours 1 P at 1.50 Å, 1 Ca at 2.36 Å, 1 Na at 2.39 Å
O ×4 at 0.0935 0.6340 0.6283; neighbours 1 P at 1.49 Å, 1 Ca at 2.24 Å, 2 Na at 2.34–2.82 Å
O ×4 at 0.2820 0.6111 0.6591; neighbours 1 Si at 1.56 Å, 1 Ca at 2.15 Å, 1 Na at 2.20 Å
O ×4 at 0.1334 0.6512 0.0480; neighbours 1 P at 1.59 Å, 1 Ta at 1.99 Å, 1 Na at 2.65 Å, 1 Ca at 3.09 Å
O ×4 at 0.2518 0.4127 0.0374; neighbours 1 Si at 1.73 Å, 1 Ta at 1.92 Å, 1 Na at 2.57 Å
O ×4 at 0.0752 0.3575 0.0161; neighbours 1 P at 1.59 Å, 1 Ta at 2.05 Å, 2 Na at 2.33–2.54 Å
O ×4 at 0.3871 0.7601 0.9590; neighbours 1 P at 1.50 Å, 1 Na at 2.25 Å, 1 Ca at 2.37 Å
O ×4 at 0.2598 0.1334 0.9634; neighbours 1 P at 1.49 Å, 1 Ca at 2.24 Å, 2 Na at 2.35–2.82 Å
O ×4 at 0.4488 0.0982 0.9920; neighbours 1 Si at 1.56 Å, 1 Ca at 2.16 Å, 1 Na at 2.27 Å
O ×4 at 0.2885 0.1543 0.3745; neighbours 1 P at 1.56 Å, 1 Ta at 1.98 Å
O ×4 at 0.4160 0.9248 0.3704; neighbours 1 Si at 1.77 Å, 1 Ta at 1.89 Å, 2 Na at 2.78–2.87 Å
O ×4 at 0.2359 0.8612 0.3508; neighbours 1 P at 1.57 Å, 1 Ta at 2.03 Å, 1 Na at 2.64 Å
O ×4 at 0.3575 0.4040 0.3661; neighbours 1 P at 1.50 Å, 2 Na at 2.29–2.52 Å, 1 Ca at 2.46 Å
O ×4 at 0.4812 0.6705 0.4210; neighbours 1 Si at 1.58 Å, 2 Na at 2.22–2.28 Å, 1 Ca at 2.30 Å
O ×4 at 0.1065 0.8898 0.4251; neighbours 1 P at 1.51 Å, 1 Ca at 2.34 Å, 3 Na at 2.44–3.02 Å
O ×4 at 0.0733 0.1447 0.6103; neighbours 1 P at 1.56 Å, 1 Ta at 2.04 Å, 2 Na at 2.45–2.65 Å
O ×4 at 0.0259 0.8560 0.5808; neighbours 1 P at 1.57 Å, 1 Ta at 2.11 Å, 2 Na at 2.37–2.48 Å
O ×4 at 0.4143 0.5847 0.5906; neighbours 1 Si at 1.67 Å, 1 Ta at 1.93 Å, 2 Na at 2.63–2.67 Å
O ×4 at 0.0408 0.4068 0.7107; neighbours 1 Si at 1.58 Å, 3 Na at 2.22–2.95 Å, 1 Ca at 2.29 Å
O ×4 at 0.1533 0.6767 0.7524; neighbours 1 P at 1.53 Å, 3 Na at 2.41 Å, 1 Ca at 2.50 Å
O ×4 at 0.2746 0.3986 0.7544; neighbours 1 P at 1.50 Å, 1 Ca at 2.31 Å, 2 Na at 2.38–2.72 Å
O ×4 at 0.2449 0.6368 0.9446; neighbours 1 P at 1.57 Å, 1 Ta at 1.94 Å
O ×4 at 0.1878 0.3497 0.9162; neighbours 1 P at 1.60 Å, 1 Ta at 2.05 Å, 3 Na at 2.38–2.73 Å
O ×4 at 0.0777 0.5697 0.9218; neighbours 1 Si at 1.67 Å, 1 Ta at 2.01 Å, 2 Na at 2.39–2.47 Å
O ×4 at 0.1921 0.9119 0.0394; neighbours 1 P at 1.50 Å, 2 Na at 2.25–2.73 Å, 1 Ca at 2.40 Å
O ×4 at 0.3212 0.1616 0.0887; neighbours 1 Si at 1.60 Å, 3 Na at 2.32–2.43 Å, 1 Ca at 2.37 Å
O ×4 at 0.4433 0.8855 0.0869; neighbours 1 P at 1.50 Å, 1 Ca at 2.33 Å, 3 Na at 2.38–2.99 Å
O ×4 at 0.3983 0.1332 0.2735; neighbours 1 Si at 1.67 Å, 1 Ta at 1.90 Å, 1 Na at 2.37 Å
O ×4 at 0.3498 0.8502 0.2477; neighbours 1 P at 1.57 Å, 1 Ta at 2.05 Å, 2 Na at 2.32–2.56 Å
O ×4 at 0.2373 0.0814 0.2513; neighbours 1 P at 1.56 Å, 1 Ta at 2.13 Å, 2 Na at 2.30–2.60 Å
Volume 252.9 Å³ per formula unit, formation energy -55.80 eV per formula unit

CaB3O10
Space group P-1 (No. 2), 28 atoms in the conventional cell
Cell: a = 5.679 Å, b = 7.962 Å, c = 8.774 Å, α = 68.92 °, β = 81.06 °, γ = 73.38 °
Ca ×2 at 0.5860 0.2640 0.6374; neighbours 7 O at 2.22–2.67 Å
B ×2 at 0.5467 0.1920 0.1104; neighbours 3 O at 1.35–1.39 Å
B ×2 at 0.6271 0.3107 0.3022; neighbours 3 O at 1.31–1.40 Å
B ×2 at 0.7373 0.9764 0.3523; neighbours 4 O at 1.41–1.48 Å
O ×2 at 0.5904 0.3344 0.1403; neighbours 2 B at 1.35–1.40 Å
O ×2 at 0.5690 0.0185 0.2235; neighbours 2 B at 1.36–1.48 Å, 1 Ca at 2.48 Å
O ×2 at 0.7102 0.1278 0.4065; neighbours 2 B at 1.40 Å, 1 Ca at 2.55 Å
O ×2 at 0.4841 0.2208 0.9544; neighbours 1 B at 1.39 Å, 1 Ca at 2.67 Å
O ×2 at 0.0660 0.4099 0.1706; neighbours 1 O at 1.20 Å
O ×2 at 0.5809 0.4474 0.3614; neighbours 1 B at 1.31 Å, 2 Ca at 2.22–2.34 Å
O ×2 at 0.7753 0.7884 0.4635; neighbours 1 B at 1.44 Å, 1 O at 1.54 Å, 1 Ca at 2.55 Å
O ×2 at 0.9757 0.8527 0.3336; neighbours 1 B at 1.45 Å, 1 O at 1.54 Å, 1 Ca at 2.41 Å
O ×2 at 0.9687 0.9417 0.9851; neighbours 1 O at 1.20 Å
O ×2 at 0.0594 0.5507 0.1950; neighbours 1 O at 1.20 Å
Volume 177.0 Å³ per formula unit, formation energy -24.58 eV per formula unit